Mixtures of solids and their lowest-energy products at 0 K (calculated)

RuCl3 + Bi -> Ru + BiCl3
Formation energies (kcal/mol): RuCl3 -61.4; Bi 0.0; Ru 0.0; BiCl3 -92.8.
ΔE = 1×(0.0) + 1×(-92.8) − 1×(-61.4) − 1×(0.0) ≈ -31 ± 2 kcal/mol

Lu2Se3 + CeSe2: no products of lower energy found

Bi2Te3 + GeTe: no products of lower energy found

H2O + OsO2: no products of lower energy found

TlCl + YbCl3: no products of lower energy found

2 CrCl3 + Mo -> 2 CrCl2 + MoCl2
Formation energies (kcal/mol): CrCl3 -132.2; Mo 0.0; CrCl2 -96.5; MoCl2 -74.1.
ΔE = 2×(-96.5) + 1×(-74.1) − 2×(-132.2) − 1×(0.0) ≈ -3 ± 4 kcal/mol

Fe2O3 + Ir: no products of lower energy found

VF5 + HoF3: no products of lower energy found

* * *

2 CuS + Mo ⟶ 2 Cu + MoS2
Formation energies (eV): CuS -0.56; Mo 0.00; Cu 0.00; MoS2 -2.88.
ΔE = 2×(0.00) + 1×(-2.88) − 2×(-0.56) − 1×(0.00) = -1.76 ± 0.17 eV

2 CdCl2 + Hf ⟶ 2 Cd + HfCl4
Formation energies (eV): CdCl2 -4.09; Hf 0.00; Cd 0.00; HfCl4 -10.40.
ΔE = 2×(0.00) + 1×(-10.40) − 2×(-4.09) − 1×(0.00) = -2.22 ± 0.14 eV

EuTe + Mg: no products of lower energy found

ReCl4 + TaCl5: no products of lower energy found

GeCl4 + Tc: no products of lower energy found

BaI2 + TiI4: no products of lower energy found

Gd2Se3 + ZnSe: no products of lower energy found

Y2O3 + Sc2O3: no products of lower energy found

* * *

ZnS + EuS: no products of lower energy found

RbCl + Hf: no products of lower energy found

3 Na2S + 2 Er → 5 Na + ErS + NaErS2
Formation energies (kcal/mol): Na2S -88.8; Er 0.0; Na 0.0; ErS -104.1; NaErS2 -198.3.
ΔE = 5×(0.0) + 1×(-104.1) + 1×(-198.3) − 3×(-88.8) − 2×(0.0) ≈ -36 ± 9 kcal/mol

2 US3 + 3 EuS → Eu3S4 + U2S5
Formation energies (kcal/mol): US3 -131.24; EuS -114.27; Eu3S4 -350.59; U2S5 -258.19.
ΔE = 1×(-350.59) + 1×(-258.19) − 2×(-131.24) − 3×(-114.27) ≈ -3 ± 7 kcal/mol

2 B2O3 + La2O3 → LaB3O6 + LaBO3
Formation energies (kcal/mol): B2O3 -309.5; La2O3 -428.3; LaB3O6 -717.5; LaBO3 -396.0.
ΔE = 1×(-717.5) + 1×(-396.0) − 2×(-309.5) − 1×(-428.3) ≈ -66 ± 6 kcal/mol

Ag2O + Ca → 2 Ag + CaO
Formation energies (kcal/mol): Ag2O -8; Ca 0; Ag 0; CaO -152.
ΔE = 2×(0) + 1×(-152) − 1×(-8) − 1×(0) = -144 ± 1.8 kcal/mol

CrI3 + Ir: no products of lower energy found

BeO + Re: no products of lower energy found

VF5 + XeF2: no products of lower energy found

CeBr3 + Al: no products of lower energy found

* * *

5 ErCl3 + 5 RbCl → Rb3ErCl6 + 2 RbEr2Cl7   -4.25 ± 0.2 eV
ThS2 + Sb2S3: no products of lower energy found
CeO2 + IrO2: no products of lower energy found
Ag2Se + Ca → 2 Ag + CaSe   -4.20 ± 0.15 eV
ZnTe + Tl: no products of lower energy found
La2O3 + In2O3 → 2 LaInO3   -0.48 ± 0.17 eV